Crystal structures (calculated, ±0.7 kcal/mol per atom)

### K2InP2S7
Space group C2/m (No. 12), 48 atoms in the conventional cell
Cell: a = 14.081 Å, b = 10.576 Å, c = 8.561 Å, β = 109.05 °
K ×8 at 0.1704 0.7833 0.6595
In ×4 at 0.0000 0.6890 0.0000
P ×4 at 0.5617 0.5000 0.9420
P ×4 at 0.1110 0.5000 0.3182
S ×8 at 0.9708 0.6622 0.6932
S ×4 at 0.5055 0.5000 0.6984
S ×8 at 0.1458 0.8434 0.0372
S ×4 at 0.2330 0.5000 0.5178
S ×4 at 0.1417 0.5000 0.0949
Volume 301.3 Å³ per formula unit, formation energy -230 kcal/mol

### KInP2S7
Space group C2 (No. 5), 22 atoms in the conventional cell
Cell: a = 8.718 Å, b = 9.925 Å, c = 6.233 Å, β = 98.36 °
K ×2 at 0.0000 0.0921 0.0000
In ×2 at 0.0000 0.4986 0.5000
P ×4 at 0.6988 0.3373 0.5888
S ×2 at 0.0000 0.9624 0.5000
S ×4 at 0.8544 0.6747 0.2423
S ×4 at 0.8299 0.4603 0.8002
S ×4 at 0.8011 0.3105 0.3238
Volume 266.8 Å³ per formula unit, formation energy -161 kcal/mol

### K2InP2Se8
Space group Cc (No. 9), 104 atoms in the conventional cell
Cell: a = 11.078 Å, b = 22.772 Å, c = 12.417 Å, β = 108.34 °
K ×4 at 0.8157 0.9403 0.0716
K ×4 at 0.8364 0.7987 0.3456
K ×4 at 0.4053 0.8006 0.3235
K ×4 at 0.2000 0.9457 0.0169
In ×4 at 0.2449 0.6217 0.1888
In ×4 at 0.3829 0.8831 0.6840
P ×4 at 0.5728 0.9741 0.2072
P ×4 at 0.5468 0.5825 0.1327
P ×4 at 0.0598 0.7655 0.1688
P ×4 at 0.0853 0.8371 0.7432
Se ×4 at 0.2602 0.5142 0.2902
Se ×4 at 0.6214 0.7555 0.8554
Se ×4 at 0.8689 0.7295 0.0941
Se ×4 at 0.0174 0.5083 0.5194
Se ×4 at 0.9653 0.8489 0.8542
Se ×4 at 0.7018 0.7687 0.5950
Se ×4 at 0.6206 0.8580 0.8462
Se ×4 at 0.3460 0.5899 0.0268
Se ×4 at 0.0107 0.5944 0.0286
Se ×4 at 0.0890 0.9942 0.7373
Se ×4 at 0.0707 0.8597 0.1871
Se ×4 at 0.5477 0.7392 0.1391
Se ×4 at 0.6599 0.5968 0.0177
Se ×4 at 0.7854 0.6514 0.3507
Se ×4 at 0.0835 0.6203 0.7012
Se ×4 at 0.4065 0.9972 0.7545
Volume 371.7 Å³ per formula unit, formation energy -186 kcal/mol